Relaxed crystal structures (computed, ±1.5 kcal/mol per atom)

### DyTh3
Space group Pm-3m (No. 221), 4 atoms in the conventional cell
Cell: a = 5.027 Å
Dy ×1 at 0.0000 0.0000 0.0000; neighbours 12 Th at 3.55 Å
Th ×3 at 0.5000 0.5000 0.0000; neighbours 14 Th at 3.55–5.03 Å, 4 Dy at 3.55 Å
Volume 127.0 Å³ per formula unit, formation energy 0 kcal/mol

---

### CaMg6B
Space group Amm2 (No. 38), 16 atoms in the conventional cell
Cell: a = 4.529 Å, b = 5.865 Å, c = 13.494 Å
Ca ×2 at 0.0000 0.5000 0.6965; neighbours 14 Mg at 3.14–3.95 Å
Mg ×4 at 0.0000 0.2455 0.9429; neighbours 1 B at 2.49 Å, 8 Mg at 2.88–3.32 Å, 2 Ca at 3.64–3.71 Å
Mg ×4 at 0.5000 0.7657 0.5846; neighbours 2 B at 2.65 Å, 6 Mg at 2.75–3.36 Å, 2 Ca at 3.14 Å
Mg ×2 at 0.5000 0.5000 0.8573; neighbours 8 Mg at 2.95–3.36 Å, 2 Ca at 3.14 Å
Mg ×2 at 0.5000 0.0000 0.7986; neighbours 8 Mg at 3.04–3.32 Å, 4 Ca at 3.95 Å
B ×2 at 0.0000 0.0000 0.5908; neighbours 6 Mg at 2.49–2.65 Å
Volume 179.2 Å³ per formula unit, formation energy 50 kcal/mol

---

### AgCrZrS4
Space group Pmc2_1 (No. 26), 28 atoms in the conventional cell
Cell: a = 3.588 Å, b = 13.021 Å, c = 11.287 Å
Zr ×2 at 0.5000 0.8584 0.9486; neighbours 6 S at 2.53–2.55 Å
Zr ×2 at 0.5000 0.3363 0.9087; neighbours 6 S at 2.50–2.61 Å
Cr ×2 at 0.0000 0.6335 0.0495; neighbours 6 S at 2.36–2.45 Å
Cr ×2 at 0.0000 0.1525 0.0865; neighbours 6 S at 2.41–2.47 Å
Ag ×2 at 0.5000 0.0690 0.7571; neighbours 7 S at 2.70–3.00 Å
Ag ×2 at 0.0000 0.4274 0.2361; neighbours 8 S at 2.87–3.04 Å
S ×2 at 0.0000 0.4595 0.9696; neighbours 1 Cr at 2.44 Å, 2 Zr at 2.50 Å, 2 Ag at 3.02–3.04 Å
S ×2 at 0.5000 0.0336 0.0488; neighbours 2 Cr at 2.41 Å, 1 Zr at 2.55 Å, 1 Ag at 2.70 Å
S ×2 at 0.5000 0.6665 0.9096; neighbours 2 Cr at 2.43 Å, 1 Zr at 2.54 Å, 2 Ag at 2.92 Å
S ×2 at 0.0000 0.8101 0.0966; neighbours 1 Cr at 2.36 Å, 2 Zr at 2.53 Å, 2 Ag at 3.00 Å
S ×2 at 0.0000 0.1988 0.8798; neighbours 1 Cr at 2.41 Å, 2 Zr at 2.56 Å, 2 Ag at 2.83 Å
S ×2 at 0.5000 0.2719 0.1222; neighbours 2 Cr at 2.41 Å, 1 Zr at 2.55 Å, 2 Ag at 2.99 Å
S ×2 at 0.0000 0.9019 0.7959; neighbours 1 Cr at 2.47 Å, 2 Zr at 2.55 Å, 2 Ag at 2.85 Å
S ×2 at 0.5000 0.5953 0.1910; neighbours 2 Cr at 2.45 Å, 1 Zr at 2.61 Å, 2 Ag at 2.87 Å
Volume 131.8 Å³ per formula unit, formation energy -169 kcal/mol

---

### BaCaCrF7
Space group P2/c (No. 13), 40 atoms in the conventional cell
Cell: a = 5.379 Å, b = 5.407 Å, c = 19.525 Å, β = 103.98 °
Ba ×4 at 0.1828 0.2422 0.4318; neighbours 12 F at 2.56–3.38 Å
Ca ×2 at 0.0000 0.3246 0.7500; neighbours 8 F at 2.23–2.42 Å
Ca ×2 at 0.5000 0.7935 0.7500; neighbours 8 F at 2.23–2.42 Å
Cr ×4 at 0.3161 0.2241 0.6192; neighbours 6 F at 1.86–1.93 Å
F ×4 at 0.6575 0.0556 0.4369; neighbours 1 Cr at 1.89 Å, 3 Ba at 2.73–3.02 Å
F ×4 at 0.1483 0.0240 0.6767; neighbours 1 Cr at 1.93 Å, 2 Ca at 2.42 Å, 1 Ba at 2.81 Å
F ×4 at 0.9948 0.2849 0.5559; neighbours 1 Cr at 1.89 Å, 3 Ba at 2.76–3.03 Å
F ×4 at 0.4692 0.5910 0.0605; neighbours 1 Cr at 1.86 Å, 2 Ba at 2.64–2.76 Å
F ×4 at 0.6264 0.8693 0.1847; neighbours 1 Cr at 1.91 Å, 2 Ca at 2.35–2.41 Å, 1 Ba at 3.38 Å
F ×4 at 0.7499 0.4968 0.8253; neighbours 1 Cr at 1.91 Å, 2 Ca at 2.36–2.41 Å, 1 Ba at 3.07 Å
F ×4 at 0.7646 0.3697 0.1903; neighbours 2 Ca at 2.23 Å, 1 Ba at 2.56 Å
Volume 137.8 Å³ per formula unit, formation energy -871 kcal/mol

---

### Co2Mo3O8
Space group P6_3mc (No. 186), 26 atoms in the conventional cell
Cell: a = 5.748 Å, c = 9.899 Å
Co ×2 at 0.6667 0.3333 0.4482; neighbours 4 O at 1.95 Å
Co ×2 at 0.6667 0.3333 0.0114; neighbours 6 O at 2.04–2.11 Å
Mo ×6 at 0.8543 0.7085 0.7491; neighbours 6 O at 1.95–2.13 Å, 2 Mo at 2.51 Å
O ×6 at 0.1679 0.3357 0.6335; neighbours 2 Mo at 1.95 Å, 1 Co at 2.04 Å
O ×6 at 0.4880 0.9760 0.3653; neighbours 2 Co at 1.96–2.11 Å, 2 Mo at 2.08 Å
O ×2 at 0.0000 0.0000 0.8909; neighbours 3 Mo at 2.02 Å
O ×2 at 0.6667 0.3333 0.6450; neighbours 1 Co at 1.95 Å, 3 Mo at 2.13 Å
Volume 141.6 Å³ per formula unit, formation energy -551 kcal/mol

---

### Re
Space group R-3m (No. 166), 9 atoms in the conventional cell
Cell: a = 2.759 Å, c = 20.001 Å
Re ×3 at 0.3333 0.6667 0.6667; neighbours 12 Re at 2.73–2.76 Å
Re ×6 at 0.3333 0.6667 0.8890; neighbours 12 Re at 2.73–2.76 Å
Volume 14.6 Å³ per formula unit, formation energy 0 kcal/mol

---

### Hf3Mo8Si
Space group P3m1 (No. 156), 12 atoms in the conventional cell
Cell: a = 5.302 Å, c = 8.493 Å
Hf ×1 at 0.0000 0.0000 0.4419; neighbours 12 Mo at 2.97–3.10 Å, 1 Hf at 3.23 Å, 3 Si at 3.25 Å
Hf ×1 at 0.0000 0.0000 0.0611; neighbours 12 Mo at 3.08–3.12 Å, 4 Hf at 3.23 Å
Hf ×1 at 0.6667 0.3333 0.9370; neighbours 12 Mo at 3.08–3.11 Å, 1 Si at 3.11 Å, 3 Hf at 3.24 Å
Si ×1 at 0.6667 0.3333 0.5702; neighbours 12 Mo at 3.04–3.12 Å, 4 Hf at 3.11–3.25 Å
Mo ×1 at 0.3333 0.6667 0.4979; neighbours 6 Mo at 2.60–2.62 Å, 3 Hf at 3.10 Å, 3 Si at 3.12 Å
Mo ×1 at 0.3333 0.6667 0.9968; neighbours 6 Mo at 2.65–2.69 Å, 6 Hf at 3.10 Å
Mo ×3 at 0.1627 0.8373 0.7446; neighbours 6 Mo at 2.59–2.71 Å, 4 Hf at 2.97–3.11 Å, 2 Si at 3.04 Å
Mo ×3 at 0.5043 0.4957 0.2538; neighbours 6 Mo at 2.58–2.72 Å, 1 Si at 3.07 Å, 5 Hf at 3.08–3.12 Å
Volume 206.8 Å³ per formula unit, formation energy 11 kcal/mol

---

### NaCrGe2O6
Space group C2/c (No. 15), 40 atoms in the conventional cell
Cell: a = 9.885 Å, b = 8.798 Å, c = 5.440 Å, β = 107.44 °
Na ×4 at 0.0000 0.6971 0.2500; neighbours 8 O at 2.39–2.73 Å
Cr ×4 at 0.0000 0.9122 0.7500; neighbours 6 O at 1.95–2.04 Å
Ge ×8 at 0.7905 0.5964 0.7293; neighbours 4 O at 1.72–1.76 Å
O ×8 at 0.8634 0.4856 0.0062; neighbours 2 Ge at 1.74–1.76 Å, 2 Na at 2.44–2.73 Å
O ×8 at 0.8595 0.2254 0.3119; neighbours 1 Ge at 1.72 Å, 1 Cr at 1.95 Å, 1 Na at 2.47 Å
O ×8 at 0.6055 0.5819 0.6289; neighbours 1 Ge at 1.75 Å, 2 Cr at 2.01–2.04 Å, 1 Na at 2.39 Å
Volume 112.8 Å³ per formula unit, formation energy -495 kcal/mol